# Crystal structures (calculated, ±5 kJ/mol per atom)

### LuRu2
Space group P6_3/mmc (No. 194), 12 atoms in the conventional cell
Cell: a = 5.196 Å, c = 8.680 Å
Lu ×4 at 0.3333 0.6667 0.4338; neighbours 12 Ru at 3.05–3.11 Å, 4 Lu at 3.19–3.21 Å
Ru ×6 at 0.1716 0.3432 0.7500; neighbours 6 Ru at 2.52–2.67 Å, 6 Lu at 3.05–3.11 Å
Ru ×2 at 0.0000 0.0000 0.0000; neighbours 6 Ru at 2.66 Å, 6 Lu at 3.05 Å
Volume 50.7 Å³ per formula unit, formation energy -98 kJ/mol

### Eu2DyTaO6
Space group Fm-3m (No. 225), 40 atoms in the conventional cell
Cell: a = 8.319 Å
Eu ×8 at 0.2500 0.7500 0.2500; neighbours 12 O at 2.94 Å
Dy ×4 at 0.0000 0.0000 0.0000; neighbours 6 O at 2.19 Å
Ta ×4 at 0.0000 0.0000 0.5000; neighbours 6 O at 1.97 Å
O ×24 at 0.2369 0.0000 0.5000; neighbours 1 Ta at 1.97 Å, 1 Dy at 2.19 Å, 4 Eu at 2.94 Å
Volume 143.9 Å³ per formula unit, formation energy -3300 kJ/mol

### NiMnSe2
Space group P-3m1 (No. 164), 4 atoms in the conventional cell
Cell: a = 3.712 Å, c = 5.935 Å
Mn ×1 at 0.0000 0.0000 0.0000; neighbours 6 Se at 2.67 Å
Ni ×1 at 0.0000 0.0000 0.5000; neighbours 6 Se at 2.54 Å
Se ×2 at 0.6667 0.3333 0.7305; neighbours 3 Ni at 2.54 Å, 3 Mn at 2.67 Å
Volume 70.8 Å³ per formula unit, formation energy -240 kJ/mol

### Li3FeF5
Space group P4_1 (No. 76), 36 atoms in the conventional cell
Cell: a = 5.604 Å, c = 10.836 Å
Li ×4 at 0.9972 0.2073 0.3502; neighbours 5 F at 1.85–2.25 Å
Li ×4 at 0.0786 0.3027 0.8411; neighbours 5 F at 1.95–2.02 Å
Li ×4 at 0.2122 0.4534 0.6147; neighbours 5 F at 1.87–2.24 Å
Fe ×4 at 0.2882 0.4925 0.1394; neighbours 8 F at 2.08–2.38 Å
F ×4 at 0.9789 0.2563 0.1447; neighbours 4 Li at 1.95–2.25 Å, 1 Fe at 2.18 Å
F ×4 at 0.0154 0.7680 0.1667; neighbours 3 Li at 1.85–2.00 Å, 1 Fe at 2.19 Å
F ×4 at 0.1608 0.5650 0.9615; neighbours 2 Li at 1.97–2.02 Å, 2 Fe at 2.10–2.18 Å
F ×4 at 0.2028 0.4866 0.3259; neighbours 3 Li at 1.96–2.24 Å, 2 Fe at 2.08–2.15 Å
F ×4 at 0.3733 0.4351 0.7674; neighbours 3 Li at 1.89–1.98 Å, 2 Fe at 2.14–2.38 Å
Volume 85.1 Å³ per formula unit, formation energy -2479 kJ/mol

### BaLa3Mn4O12
Space group Im-3m (No. 229), 40 atoms in the conventional cell
Cell: a = 7.761 Å
Ba ×2 at 0.0000 0.0000 0.0000; neighbours 12 O at 2.81 Å
La ×6 at 0.0000 0.0000 0.5000; neighbours 12 O at 2.68–2.74 Å
Mn ×8 at 0.2500 0.7500 0.2500; neighbours 6 O at 1.94 Å
O ×24 at 0.0000 0.7438 0.2562; neighbours 2 Mn at 1.94 Å, 3 La at 2.68–2.74 Å, 1 Ba at 2.81 Å
Volume 233.7 Å³ per formula unit, formation energy -5566 kJ/mol

### RbNa5W2N6
Space group P2_1/c (No. 14), 112 atoms in the conventional cell
Cell: a = 9.328 Å, b = 10.220 Å, c = 19.096 Å, β = 90.14 °
Rb ×4 at 0.3845 0.7751 0.4185; neighbours 7 N at 2.90–3.66 Å
Rb ×4 at 0.1306 0.2316 0.0394; neighbours 7 N at 2.97–3.75 Å
Na ×4 at 0.6285 0.4961 0.2078; neighbours 4 N at 2.41–2.71 Å
Na ×4 at 0.1274 0.9809 0.4483; neighbours 4 N at 2.37–2.48 Å
Na ×4 at 0.9003 0.5105 0.3176; neighbours 5 N at 2.47–2.83 Å
Na ×4 at 0.6367 0.5087 0.6707; neighbours 5 N at 2.38–2.82 Å
Na ×4 at 0.1320 0.5136 0.4425; neighbours 4 N at 2.39–2.45 Å
Na ×4 at 0.3821 0.5023 0.5638; neighbours 5 N at 2.40–2.66 Å
Na ×4 at 0.3805 0.5057 0.0648; neighbours 4 N at 2.35–2.78 Å
Na ×4 at 0.1217 0.3281 0.8409; neighbours 5 N at 2.47–2.74 Å
Na ×4 at 0.6206 0.3307 0.7841; neighbours 6 N at 2.48–3.09 Å
Na ×4 at 0.1257 0.0016 0.6768; neighbours 5 N at 2.49–2.73 Å
W ×4 at 0.8298 0.2372 0.9061; neighbours 4 N at 1.82–1.93 Å
W ×4 at 0.0799 0.7682 0.2894; neighbours 4 N at 1.81–1.92 Å
W ×4 at 0.4217 0.2463 0.4136; neighbours 4 N at 1.81–1.95 Å
W ×4 at 0.3285 0.2352 0.7167; neighbours 4 N at 1.82–1.93 Å
N ×4 at 0.4227 0.3680 0.6731; neighbours 1 W at 1.82 Å, 4 Na at 2.46–2.83 Å, 1 Rb at 2.91 Å
N ×4 at 0.6142 0.5729 0.8140; neighbours 1 W at 1.84 Å, 5 Na at 2.41–2.82 Å, 1 Rb at 3.32 Å
N ×4 at 0.6315 0.7565 0.6851; neighbours 2 W at 1.93–1.95 Å, 4 Na at 2.47–2.56 Å
N ×4 at 0.3583 0.1022 0.9519; neighbours 1 W at 1.81 Å, 4 Na at 2.40–2.65 Å, 1 Rb at 3.01 Å
N ×4 at 0.3463 0.1046 0.4578; neighbours 1 W at 1.82 Å, 3 Na at 2.35–2.78 Å, 3 Rb at 3.05–3.66 Å
N ×4 at 0.6270 0.2422 0.4197; neighbours 2 W at 1.92 Å, 3 Na at 2.44–2.70 Å, 1 Rb at 3.10 Å
N ×4 at 0.0720 0.8720 0.5543; neighbours 1 W at 1.82 Å, 4 Na at 2.37–2.74 Å, 1 Rb at 2.97 Å
N ×4 at 0.1305 0.9313 0.3211; neighbours 1 W at 1.83 Å, 5 Na at 2.41–2.78 Å, 1 Rb at 3.40 Å
N ×4 at 0.1099 0.9215 0.0625; neighbours 1 W at 1.82 Å, 4 Na at 2.39–2.66 Å, 2 Rb at 3.21–3.35 Å
N ×4 at 0.1332 0.7490 0.1928; neighbours 2 W at 1.92 Å, 4 Na at 2.48–2.70 Å
N ×4 at 0.1662 0.8618 0.8382; neighbours 1 W at 1.81 Å, 4 Na at 2.38–3.09 Å, 2 Rb at 2.90–3.75 Å
N ×4 at 0.1248 0.2485 0.2039; neighbours 2 W at 1.92 Å, 3 Na at 2.48–2.73 Å, 1 Rb at 3.15 Å
Volume 227.6 Å³ per formula unit, formation energy -605 kJ/mol

---

# Crystal structure

### Y2Ni7
Space group P6_3/mmc (No. 194), 36 atoms in the conventional cell
Cell: a = 4.923 Å, c = 24.048 Å
Y ×4 at 0.6667 0.3333 0.9704
Y ×4 at 0.6667 0.3333 0.8256
Ni ×2 at 0.0000 0.0000 0.0000
Ni ×6 at 0.1668 0.3336 0.7500
Ni ×12 at 0.1671 0.3341 0.9144
Ni ×4 at 0.0000 0.0000 0.8324
Ni ×4 at 0.6667 0.3333 0.1674
Volume 126.2 Å³ per formula unit, formation energy -326 kJ/mol
Same arrangement of atoms: Th2Fe7, Tb2Ni7, Sm2Co7, Sc2Ni7